Crystal structure (calculated, ±0.007 eV per atom)

Al
Space group P1 (No. 1), 100 atoms in the conventional cell
Cell: a = 11.525 Å, b = 12.165 Å, c = 12.264 Å, α = 91.01 °, β = 94.91 °, γ = 92.63 °
Al: neighbours 7 to 12 Al at 2.61–3.02 Å
Volume 17.1 Å³ per formula unit, formation energy 0.09 eV per formula unit